Crystal structure (computed, machine-learned potential, ±0.03 eV per atom)

### Cr3Ti4P6O24
Space group P-1 (No. 2), 37 atoms in the conventional cell
Cell: a = 6.351 Å, b = 8.087 Å, c = 9.399 Å, α = 105.97 °, β = 107.14 °, γ = 101.68 °
Ti ×2 at 0.0369 0.2084 0.0180; neighbours 6 O at 1.91–2.16 Å
Ti ×2 at 0.3891 0.9589 0.6208; neighbours 6 O at 1.85–2.16 Å
Cr ×2 at 0.2595 0.3038 0.7675; neighbours 5 O at 1.97–2.37 Å
Cr ×1 at 0.0000 0.5000 0.5000; neighbours 6 O at 2.05–2.46 Å
P ×2 at 0.4094 0.7408 0.8781; neighbours 4 O at 1.52–1.54 Å
P ×2 at 0.7729 0.3585 0.7302; neighbours 4 O at 1.49–1.56 Å
P ×2 at 0.8991 0.9013 0.6600; neighbours 4 O at 1.49–1.55 Å
O ×2 at 0.2955 0.5486 0.7586; neighbours 1 P at 1.52 Å, 2 Cr at 1.97–2.46 Å
O ×2 at 0.2594 0.7954 0.9713; neighbours 1 P at 1.52 Å, 1 Ti at 1.91 Å
O ×2 at 0.2009 0.4454 0.2000; neighbours 1 P at 1.49 Å, 1 Ti at 2.01 Å
O ×2 at 0.1253 0.2903 0.4274; neighbours 1 P at 1.49 Å, 1 Cr at 2.05 Å
O ×2 at 0.3513 0.2331 0.0020; neighbours 1 P at 1.53 Å, 1 Ti at 2.02 Å, 1 Cr at 2.37 Å
O ×2 at 0.0805 0.0568 0.1646; neighbours 1 P at 1.55 Å, 2 Ti at 2.08–2.16 Å
O ×2 at 0.9766 0.3098 0.8310; neighbours 1 P at 1.55 Å, 1 Cr at 2.06 Å, 1 Ti at 2.10 Å
O ×2 at 0.3086 0.0400 0.4223; neighbours 1 P at 1.55 Å, 2 Ti at 2.07–2.10 Å
O ×2 at 0.2228 0.6914 0.4407; neighbours 1 P at 1.55 Å, 1 Ti at 2.16 Å, 1 Cr at 2.18 Å
O ×2 at 0.4368 0.8636 0.7816; neighbours 1 P at 1.54 Å, 1 Ti at 1.85 Å
O ×2 at 0.1175 0.0294 0.6619; neighbours 1 P at 1.55 Å, 1 Ti at 2.03 Å, 1 Cr at 2.04 Å
O ×2 at 0.5422 0.2416 0.7257; neighbours 1 P at 1.56 Å, 1 Cr at 2.07 Å, 1 Ti at 2.11 Å
Volume 421.9 Å³ per formula unit, formation energy -99.06 eV per formula unit